## Crystal structure (computed, machine-learned potential, ±0.03 eV per atom)

### In3AsF6
Space group P1 (No. 1), 10 atoms in the conventional cell
Cell: a = 5.189 Å, b = 5.949 Å, c = 7.765 Å, α = 101.61 °, β = 92.33 °, γ = 114.33 °
In ×1 at 0.4889 0.1531 0.6754; neighbours 3 F at 2.27 Å
In ×1 at 0.2377 0.6947 0.9083; neighbours 2 F at 2.21–2.29 Å
In ×1 at 0.7671 0.6908 0.5178; neighbours 3 F at 2.30–2.41 Å
As ×1 at 0.1239 0.1899 0.1841; neighbours 3 F at 1.73–1.79 Å
F ×1 at 0.9364 0.1854 0.9844; neighbours 1 As at 1.79 Å
F ×1 at 0.4411 0.2739 0.4198; neighbours 2 In at 2.28–2.30 Å
F ×1 at 0.4411 0.3437 0.1046; neighbours 1 As at 1.73 Å
F ×1 at 0.5173 0.5532 0.7598; neighbours 3 In at 2.21–2.41 Å
F ×1 at 0.9312 0.4436 0.6547; neighbours 3 In at 2.27–2.37 Å
F ×1 at 0.1154 0.4718 0.2910; neighbours 1 As at 1.73 Å
Volume 211.9 Å³ per formula unit, formation energy -18.91 eV per formula unit